## Polymorphs of RbInMo2O8 (computed, ±7 meV/atom)

a) P-3m1, 219.7 Å³ per formula unit, energy above the lowest 15 meV/atom
   Rb: 12 O at 2.96–3.37 Å
   In: 6 O at 2.12 Å
   Mo: 4 O at 1.72–1.78 Å
   O: 1 Mo at 1.72–1.78 Å, 0 to 1 In at 2.12 Å, 1 to 3 Rb at 2.96–3.37 Å

b) Pnma, 192.3 Å³ per formula unit, energy above the lowest 0 meV/atom
   Rb: 11 O at 2.80–3.33 Å
   In: 6 O at 2.12–2.14 Å
   Mo: 4 O at 1.71–1.80 Å
   O: 1 Mo at 1.71–1.80 Å, 0 to 2 Rb at 2.80–3.33 Å, 0 to 1 In at 2.12–2.14 Å


## Polymorphs of Rb2KInF6 (±1.5 kcal/mol)

A) Fm-3m, 185.5 Å³ per formula unit, energy above the lowest 4.3 kcal/mol; a = 9.053 Å
   K (0.000, 0.000, 0.000): 6 F at 2.47 Å
   Rb (0.750, 0.250, 0.750): 12 F at 3.21 Å
   In (0.500, 0.000, 0.000): 6 F at 2.05 Å
   F (0.727, 0.000, 0.000): 1 In at 2.05 Å, 1 K at 2.47 Å, 4 Rb at 3.21 Å

B) I4/m, 182.5 Å³ per formula unit, energy above the lowest 0.7 kcal/mol; a = 6.300 Å, c = 9.196 Å
   K (0.000, 0.000, 0.500): 6 F at 2.53 Å
   Rb (0.000, 0.500, 0.250): 12 F at 2.85–3.63 Å
   In (0.000, 0.000, 0.000): 6 F at 2.06 Å
   F (0.659, 0.786, 0.500): 1 In at 2.06 Å, 1 K at 2.54 Å, 4 Rb at 2.85–3.63 Å
   F (0.000, 0.000, 0.225): 1 In at 2.07 Å, 1 K at 2.53 Å, 4 Rb at 3.16 Å

C) P2_1/c, 183.3 Å³ per formula unit, energy above the lowest 0.0 kcal/mol; a = 6.327 Å, b = 6.442 Å, c = 10.996 Å, β = 125.1 °
   K (0.000, 0.000, 0.000): 6 F at 2.55–2.57 Å
   Rb (0.260, 0.459, 0.250): 9 F at 2.79–3.61 Å
   In (0.500, 0.000, 0.500): 6 F at 2.06 Å
   F (0.726, 0.184, 0.464): 1 In at 2.07 Å, 1 K at 2.55 Å, 3 Rb at 2.81–3.15 Å
   F (0.203, 0.025, 0.277): 1 In at 2.06 Å, 1 K at 2.55 Å, 3 Rb at 2.79–3.61 Å
   F (0.637, 0.738, 0.457): 1 In at 2.07 Å, 1 K at 2.57 Å, 3 Rb at 2.80–3.16 Å


## Rb2NaInE6, E = F, Cl and Br, space group Fm-3m (No. 225) (±0.7 kcal/mol per atom)

| compound | a (Å) | volume per formula unit (Å³) | formation energy from the elements (kcal/mol) |
| --- | --- | --- | --- |
| Rb2NaInF6 | 8.601 | 159.1 | -693 |
| Rb2NaInCl6 | 10.310 | 274.0 | -446 |
| Rb2NaInBr6 | 10.911 | 324.8 | -364 |